# Crystal structures (calculated, from a machine-learned potential, ±0.03 eV/atom)

LiB2O3
Space group C2 (No. 5), 96 atoms in the conventional cell
Cell: a = 20.557 Å, b = 7.278 Å, c = 14.622 Å, β = 134.65 °
Li ×4 at 0.6230 0.8496 0.4057
Li ×4 at 0.3767 0.3446 0.1597
Li ×4 at 0.2157 0.0970 0.3391
Li ×4 at 0.2185 0.5971 0.0954
B ×4 at 0.3999 0.0608 0.4793
B ×4 at 0.5984 0.5597 0.6775
B ×4 at 0.4217 0.8107 0.8225
B ×4 at 0.4196 0.3101 0.0188
B ×4 at 0.4304 0.1158 0.3440
B ×4 at 0.5713 0.6168 0.4850
B ×4 at 0.0870 0.3661 0.0164
B ×4 at 0.0855 0.8669 0.1559
O ×4 at 0.3327 0.0209 0.4678
O ×4 at 0.6645 0.5189 0.7989
O ×4 at 0.3667 0.7711 0.7009
O ×4 at 0.3636 0.2690 0.0296
O ×4 at 0.3860 0.1416 0.3788
O ×4 at 0.6144 0.6416 0.6071
O ×4 at 0.5084 0.8919 0.8941
O ×4 at 0.5059 0.3918 0.1201
O ×4 at 0.4912 0.0252 0.5956
O ×4 at 0.5065 0.5249 0.6105
O ×4 at 0.8961 0.2748 0.8885
O ×4 at 0.8956 0.7756 0.9032
Volume 97.3 Å³ per formula unit, formation energy -1.946 eV/atom

Li5BO4
Space group Pbca (No. 61), 80 atoms in the conventional cell
Cell: a = 8.328 Å, b = 8.697 Å, c = 8.625 Å
Li ×8 at 0.3575 0.4004 0.3792
Li ×8 at 0.6641 0.3862 0.8930
Li ×8 at 0.1414 0.3802 0.1524
Li ×8 at 0.4167 0.3600 0.1169
Li ×8 at 0.1027 0.3369 0.8788
B ×8 at 0.3850 0.3652 0.8557
O ×8 at 0.9868 0.4738 0.7359
O ×8 at 0.2761 0.4493 0.9696
O ×8 at 0.4945 0.2580 0.9482
O ×8 at 0.2832 0.2648 0.7550
Volume 78.1 Å³ per formula unit, formation energy -2.341 eV/atom

Li5BO4
Space group Pbca (No. 61), 80 atoms in the conventional cell
Cell: a = 8.477 Å, b = 8.486 Å, c = 8.780 Å
Li ×8 at 0.9023 0.1838 0.6317
Li ×8 at 0.0760 0.0880 0.0992
Li ×8 at 0.8632 0.1427 0.3615
Li ×8 at 0.6824 0.1266 0.9118
Li ×8 at 0.6326 0.0805 0.1524
B ×8 at 0.6301 0.1437 0.6445
O ×8 at 0.5368 0.0347 0.7454
O ×8 at 0.7413 0.0532 0.5378
O ×8 at 0.7230 0.2495 0.7447
O ×8 at 0.0299 0.2533 0.4573
Volume 78.9 Å³ per formula unit, formation energy -2.306 eV/atom

* * *

# Crystal structures (±0.03 eV per atom)

### LiB3O5
Space group Pna2_1 (No. 33), 36 atoms in the conventional cell
Cell: a = 8.314 Å, b = 7.311 Å, c = 5.182 Å
Li ×4 at 0.5824 0.4320 0.0083; neighbours 4 O at 1.98–2.07 Å
B ×4 at 0.4909 0.1649 0.6459; neighbours 3 O at 1.34–1.39 Å
B ×4 at 0.3044 0.9419 0.4493; neighbours 4 O at 1.46–1.48 Å
B ×4 at 0.3427 0.2485 0.2681; neighbours 3 O at 1.35–1.39 Å
O ×4 at 0.4151 0.0025 0.6498; neighbours 2 B at 1.34–1.46 Å
O ×4 at 0.6173 0.2069 0.8024; neighbours 2 B at 1.36–1.48 Å, 1 Li at 1.98 Å
O ×4 at 0.4411 0.2992 0.4725; neighbours 2 B at 1.39 Å, 1 Li at 1.98 Å
O ×4 at 0.2586 0.0900 0.2684; neighbours 2 B at 1.35–1.48 Å, 1 Li at 2.00 Å
O ×4 at 0.3415 0.3735 0.0724; neighbours 2 B at 1.37–1.46 Å, 1 Li at 2.07 Å
Volume 78.7 Å³ per formula unit, formation energy -24.48 eV per formula unit

---

### Li20B54O
Space group P1 (No. 1), 75 atoms in the conventional cell
Cell: a = 8.204 Å, b = 8.205 Å, c = 12.493 Å, α = 90.42 °, β = 90.76 °, γ = 119.95 °
Li: neighbours 2 to 12 B at 2.23–2.65 Å, 0 to 4 Li at 2.41–3.15 Å, 0 to 1 O at 1.88–2.25 Å
B: neighbours 5 B at 1.69–1.80 Å, 1 to 4 Li at 2.23–2.65 Å
O: neighbours 7 Li at 1.88–2.25 Å
Volume 728.5 Å³ per formula unit, formation energy -20.69 eV per formula unit

---

### LiBO3
Space group P1 (No. 1), 5 atoms in the conventional cell
Cell: a = 3.162 Å, b = 4.102 Å, c = 5.218 Å, α = 108.33 °, β = 97.86 °, γ = 96.48 °
Li ×1 at 0.8724 0.2834 0.5871; neighbours 4 O at 1.88–2.00 Å
B ×1 at 0.6082 0.5262 0.0549; neighbours 3 O at 1.28–1.40 Å
O ×1 at 0.7323 0.8303 0.2806; neighbours 1 B at 1.39 Å, 1 O at 1.57 Å, 1 Li at 1.99 Å
O ×1 at 0.4278 0.3911 0.8030; neighbours 1 B at 1.28 Å, 2 Li at 1.88–1.92 Å
O ×1 at 0.8592 0.4689 0.2743; neighbours 1 B at 1.40 Å, 1 O at 1.57 Å, 1 Li at 2.00 Å
Volume 62.8 Å³ per formula unit, formation energy -8.49 eV per formula unit